# Relaxed crystal structures (calculated, ±0.05 eV/atom)

### Y2Co7
Space group R-3m (No. 166), 54 atoms in the conventional cell
Cell: a = 4.989 Å, c = 35.979 Å
Y ×6 at 0.0000 0.0000 0.9484
Y ×6 at 0.0000 0.0000 0.8517
Co ×3 at 0.6667 0.3333 0.8333
Co ×6 at 0.0000 0.0000 0.7214
Co ×6 at 0.6667 0.3333 0.9451
Co ×9 at 0.3333 0.1667 0.6667
Co ×18 at 0.4998 0.9997 0.8909
Volume 129.3 Å³ per formula unit, formation energy -0.154 eV/atom
Same arrangement of atoms: Tm2Co7, Nd2Co7, Er2Co7, Ce2Ir7

### LiBi2P3O12
Space group P1 (No. 1), 36 atoms in the conventional cell
Cell: a = 8.693 Å, b = 8.731 Å, c = 8.871 Å, α = 61.26 °, β = 61.94 °, γ = 60.77 °
Li ×1 at 0.7933 0.0640 0.3674
Li ×1 at 0.1242 0.9458 0.7024
Bi ×1 at 0.3659 0.8483 0.9498
Bi ×1 at 0.6555 0.1401 0.0494
Bi ×1 at 0.8328 0.3873 0.4248
Bi ×1 at 0.1552 0.6434 0.5563
P ×1 at 0.2105 0.0311 0.2808
P ×1 at 0.4631 0.5920 0.7082
P ×1 at 0.7602 0.9579 0.7231
P ×1 at 0.5336 0.4416 0.2583
P ×1 at 0.0639 0.2448 0.7891
P ×1 at 0.9842 0.7421 0.2168
O ×1 at 0.0119 0.1492 0.2821
O ×1 at 0.2511 0.1291 0.8396
O ×1 at 0.9020 0.2095 0.9571
O ×1 at 0.2874 0.8801 0.1921
O ×1 at 0.3906 0.4574 0.4443
O ×1 at 0.6077 0.8789 0.8888
O ×1 at 0.0769 0.6416 0.3662
O ×1 at 0.1188 0.8126 0.0267
O ×1 at 0.2707 0.5824 0.7493
O ×1 at 0.3364 0.1330 0.2176
O ×1 at 0.5841 0.2455 0.2640
O ×1 at 0.8686 0.9664 0.8087
O ×1 at 0.4580 0.5721 0.0972
O ×1 at 0.5757 0.6148 0.5115
O ×1 at 0.5641 0.4251 0.8341
O ×1 at 0.6790 0.1391 0.5913
O ×1 at 0.8782 0.8169 0.6155
O ×1 at 0.0811 0.2051 0.6348
O ×1 at 0.9424 0.6005 0.2037
O ×1 at 0.0378 0.4491 0.7483
O ×1 at 0.7011 0.4749 0.2327
O ×1 at 0.8142 0.9080 0.2548
O ×1 at 0.4154 0.7818 0.7320
O ×1 at 0.2043 0.8885 0.4811
Volume 245.1 Å³ per formula unit, formation energy -1.971 eV/atom

### VC3
Space group Pmm2 (No. 25), 4 atoms in the conventional cell
Cell: a = 2.564 Å, b = 3.019 Å, c = 4.645 Å
V ×1 at 0.0000 0.0000 0.9639
C ×1 at 0.0000 0.0000 0.4513
C ×1 at 0.5000 0.0000 0.5695
C ×1 at 0.5000 0.5000 0.0153
Volume 36.0 Å³ per formula unit, formation energy 0.755 eV/atom

### NaSr3LaTi5O15
Space group P1 (No. 1), 50 atoms in the conventional cell
Cell: a = 5.486 Å, b = 5.489 Å, c = 19.758 Å, α = 97.91 °, β = 97.95 °, γ = 90.11 °
Na ×1 at 0.2150 0.1967 0.3970
Na ×1 at 0.8216 0.7991 0.5969
Sr ×1 at 0.4080 0.4003 0.7990
Sr ×1 at 0.0035 0.9989 0.9989
Sr ×1 at 0.9078 0.9022 0.7971
Sr ×1 at 0.5996 0.5976 0.1985
Sr ×1 at 0.5033 0.4995 0.9989
Sr ×1 at 0.1023 0.0971 0.1998
La ×1 at 0.7089 0.6934 0.3994
La ×1 at 0.3145 0.2974 0.5974
Ti ×1 at 0.2651 0.7494 0.4982
Ti ×1 at 0.7633 0.2455 0.4985
Ti ×1 at 0.4582 0.9481 0.8972
Ti ×1 at 0.3607 0.8536 0.6964
Ti ×1 at 0.0555 0.5471 0.0985
Ti ×1 at 0.9587 0.4506 0.8972
Ti ×1 at 0.8614 0.3517 0.6960
Ti ×1 at 0.6614 0.1429 0.3003
Ti ×1 at 0.5562 0.0477 0.0984
Ti ×1 at 0.1588 0.6393 0.2998
O ×1 at 0.1922 0.6593 0.4020
O ×1 at 0.0285 0.4739 0.5109
O ×1 at 0.9568 0.9652 0.4931
O ×1 at 0.7824 0.2565 0.6000
O ×1 at 0.6935 0.2457 0.4021
O ×1 at 0.6084 0.0916 0.7079
O ×1 at 0.5282 0.5367 0.5095
O ×1 at 0.5654 0.5731 0.6928
O ×1 at 0.4569 0.0278 0.4922
O ×1 at 0.3898 0.8701 0.8001
O ×1 at 0.2925 0.8459 0.6001
O ×1 at 0.2019 0.7003 0.9068
O ×1 at 0.1181 0.1255 0.7057
O ×1 at 0.1885 0.1945 0.8952
O ×1 at 0.0753 0.6078 0.6907
O ×1 at 0.9947 0.4749 0.0012
O ×1 at 0.8962 0.4318 0.8000
O ×1 at 0.8038 0.2983 0.1071
O ×1 at 0.7010 0.7068 0.9059
O ×1 at 0.7864 0.7925 0.0960
O ×1 at 0.6887 0.2010 0.8947
O ×1 at 0.5993 0.0739 0.2026
O ×1 at 0.4960 0.0276 0.0012
O ×1 at 0.4296 0.8778 0.3102
O ×1 at 0.3030 0.3090 0.1069
O ×1 at 0.3739 0.3814 0.2955
O ×1 at 0.2869 0.8048 0.0965
O ×1 at 0.0955 0.6311 0.2024
O ×1 at 0.9192 0.9270 0.3107
O ×1 at 0.8637 0.4304 0.2969
Volume 291.7 Å³ per formula unit, formation energy -3.411 eV/atom